## Crystal structures (calculated, ±0.05 eV/atom)

DyCu
Space group Pm-3m (No. 221), 2 atoms in the conventional cell
Cell: a = 3.441 Å
Dy ×1 at 0.0000 0.0000 0.0000; neighbours 8 Cu at 2.98 Å, 6 Dy at 3.44 Å
Cu ×1 at 0.5000 0.5000 0.5000; neighbours 8 Dy at 2.98 Å
Volume 40.8 Å³ per formula unit, formation energy -0.235 eV/atom

BaU3O14
Space group Pc (No. 7), 36 atoms in the conventional cell
Cell: a = 6.907 Å, b = 7.137 Å, c = 13.660 Å, β = 120.09 °
Ba ×2 at 0.6770 0.4784 0.4877; neighbours 9 O at 2.69–3.10 Å
U ×2 at 0.0074 0.0128 0.5007; neighbours 7 O at 1.83–2.59 Å
U ×2 at 0.3583 0.0129 0.3194; neighbours 7 O at 1.83–2.79 Å
U ×2 at 0.6430 0.0061 0.6380; neighbours 7 O at 1.83–2.58 Å
O ×2 at 0.0350 0.2682 0.5102; neighbours 1 U at 1.83 Å, 1 Ba at 2.77 Å
O ×2 at 0.9650 0.7593 0.4989; neighbours 1 U at 1.83 Å, 1 Ba at 2.77 Å
O ×2 at 0.3416 0.2701 0.3130; neighbours 1 U at 1.84 Å, 1 Ba at 2.78 Å
O ×2 at 0.4227 0.7616 0.3363; neighbours 1 U at 1.83 Å, 1 Ba at 2.79 Å
O ×2 at 0.6191 0.2609 0.6410; neighbours 1 U at 1.83 Å, 1 Ba at 2.79 Å
O ×2 at 0.6458 0.7549 0.6124; neighbours 1 U at 1.83 Å, 1 Ba at 2.69 Å
O ×2 at 0.6724 0.0695 0.4839; neighbours 3 U at 2.24–2.26 Å, 1 Ba at 2.92 Å
O ×2 at 0.2683 0.0001 0.4495; neighbours 3 U at 2.16–2.58 Å
O ×2 at 0.7595 0.0210 0.3162; neighbours 3 U at 2.16–2.79 Å
O ×2 at 0.0095 0.0173 0.6906; neighbours 3 U at 2.17–2.59 Å
O ×2 at 0.3421 0.9823 0.6549; neighbours 3 U at 2.19–2.22 Å
O ×2 at 0.0078 0.4670 0.7466; neighbours 1 O at 1.26 Å, 1 Ba at 3.10 Å
O ×2 at 0.7626 0.4768 0.2965; neighbours 1 O at 1.27 Å, 1 Ba at 2.95 Å
O ×2 at 0.9610 0.5226 0.3247; neighbours 2 O at 1.26 Å
Volume 291.3 Å³ per formula unit, formation energy -2.382 eV/atom